## Crystal structures (computed, ±6 kJ/mol per atom)

Tm3Co6Sn5
Space group Immm (No. 71), 28 atoms in the conventional cell
Cell: a = 4.270 Å, b = 9.517 Å, c = 12.217 Å
Tm ×2 at 0.0000 0.0000 0.5000
Tm ×4 at 0.5000 0.5000 0.3162
Co ×4 at 0.5000 0.6973 0.5000
Co ×8 at 0.0000 0.2731 0.6088
Sn ×8 at 0.0000 0.3433 0.8226
Sn ×2 at 0.0000 0.5000 0.5000
Volume 248.2 Å³ per formula unit, formation energy -580 kJ/mol

Tm4CoSn8
Space group Pmm2 (No. 25), 13 atoms in the conventional cell
Cell: a = 4.323 Å, b = 4.356 Å, c = 16.251 Å
Tm ×1 at 0.0000 0.5000 0.0952
Tm ×1 at 0.0000 0.0000 0.6062
Tm ×1 at 0.5000 0.0000 0.3934
Tm ×1 at 0.5000 0.5000 0.9022
Co ×1 at 0.0000 0.5000 0.3082
Sn ×1 at 0.0000 0.5000 0.4575
Sn ×1 at 0.0000 0.0000 0.9332
Sn ×1 at 0.5000 0.0000 0.0600
Sn ×1 at 0.5000 0.5000 0.5769
Sn ×1 at 0.0000 0.0000 0.2347
Sn ×1 at 0.0000 0.5000 0.7527
Sn ×1 at 0.5000 0.5000 0.2344
Sn ×1 at 0.5000 0.0000 0.7563
Volume 306.0 Å³ per formula unit, formation energy -766 kJ/mol

UCo2Sn
Space group Pnma (No. 62), 16 atoms in the conventional cell
Cell: a = 9.311 Å, b = 4.306 Å, c = 6.633 Å
U ×4 at 0.5979 0.2500 0.8139
Co ×4 at 0.8202 0.2500 0.5944
Co ×4 at 0.8824 0.2500 0.0291
Sn ×4 at 0.6417 0.2500 0.3001
Volume 66.5 Å³ per formula unit, formation energy -117 kJ/mol

UCoSn
Space group P-62m (No. 189), 9 atoms in the conventional cell
Cell: a = 7.108 Å, c = 3.972 Å
U ×3 at 0.0000 0.5858 0.0000
Co ×2 at 0.3333 0.6667 0.5000
Co ×1 at 0.0000 0.0000 0.0000
Sn ×3 at 0.7478 0.7478 0.5000
Volume 57.9 Å³ per formula unit, formation energy -108 kJ/mol